Crystal structure (computed, machine-learned potential, ±5 kJ/mol per atom)

### Cr5BSi3
Space group P6_3/mcm (No. 193), 18 atoms in the conventional cell
Cell: a = 7.010 Å, c = 4.712 Å
Cr ×4 at 0.6667 0.3333 0.5000
Cr ×6 at 0.7541 0.7541 0.2500
Si ×6 at 0.4006 0.4006 0.2500
B ×2 at 0.0000 0.0000 0.5000
Volume 100.3 Å³ per formula unit, formation energy -241 kJ/mol
Same arrangement of atoms: Mo5Ge3C, Zr5Sb3P